# Relaxed crystal structures (computed, ±0.03 eV per atom)

Be2Ho2GeO7
Space group P-42_1m (No. 113), 24 atoms in the conventional cell
Cell: a = 7.367 Å, c = 4.756 Å
Ho ×4 at 0.6584 0.8416 0.0052; neighbours 8 O at 2.24–2.56 Å
Be ×4 at 0.1353 0.3647 0.4521; neighbours 4 O at 1.56–1.68 Å
Ge ×2 at 0.5000 0.5000 0.5000; neighbours 4 O at 1.73 Å
O ×2 at 0.5000 0.0000 0.6868; neighbours 2 Be at 1.56 Å, 2 Ho at 2.24 Å
O ×4 at 0.1422 0.3578 0.7837; neighbours 1 Be at 1.58 Å, 3 Ho at 2.33–2.43 Å
O ×8 at 0.5811 0.3289 0.7168; neighbours 1 Be at 1.68 Å, 1 Ge at 1.73 Å, 2 Ho at 2.33–2.56 Å
Volume 129.0 Å³ per formula unit, formation energy -39.12 eV per formula unit
Same arrangement of atoms: Ca2CoSi2O7, Be2Dy2SiO7, Be2Gd2GeO7, Be2Dy2GeO7

Na5S3ClO12
Space group P1 (No. 1), 42 atoms in the conventional cell
Cell: a = 6.851 Å, b = 9.518 Å, c = 9.610 Å, α = 60.94 °, β = 89.32 °, γ = 89.59 °
Na ×1 at 0.9927 0.6536 0.6798; neighbours 9 O at 2.50–2.83 Å
Na ×1 at 0.9952 0.3394 0.2987; neighbours 8 O at 2.40–3.04 Å
Na ×1 at 0.5387 0.3342 0.3229; neighbours 6 O at 2.33–2.46 Å
Na ×1 at 0.5139 0.6715 0.6665; neighbours 6 O at 2.34–2.49 Å
Na ×1 at 0.7299 0.0252 0.7146; neighbours 7 O at 2.28–2.93 Å, 1 Cl at 2.91 Å
Na ×1 at 0.2820 0.9887 0.2815; neighbours 6 O at 2.28–3.01 Å, 1 Cl at 2.83 Å
Na ×1 at 0.7468 0.7041 0.2845; neighbours 6 O at 2.27–2.88 Å, 1 Cl at 2.88 Å
Na ×1 at 0.3033 0.3118 0.7464; neighbours 7 O at 2.31–3.00 Å, 1 Cl at 3.00 Å
Na ×1 at 0.7373 0.2871 0.0113; neighbours 5 O at 2.28–2.55 Å, 1 Cl at 2.88 Å
Na ×1 at 0.2782 0.7069 0.9586; neighbours 6 O at 2.28–2.76 Å, 1 Cl at 3.04 Å
S ×1 at 0.7593 0.6532 0.9690; neighbours 4 O at 1.47 Å
S ×1 at 0.2554 0.3654 0.0285; neighbours 4 O at 1.47–1.48 Å
S ×1 at 0.7631 0.9706 0.3900; neighbours 4 O at 1.47 Å
S ×1 at 0.2579 0.0233 0.5997; neighbours 4 O at 1.44–1.51 Å
S ×1 at 0.7793 0.3837 0.6311; neighbours 4 O at 1.47–1.48 Å
S ×1 at 0.2680 0.5899 0.3916; neighbours 4 O at 1.44–1.51 Å
Cl ×1 at 0.8691 0.9992 0.0106; neighbours 1 Cl at 1.96 Å, 3 Na at 2.88–2.91 Å
Cl ×1 at 0.1553 0.9920 0.0007; neighbours 1 Cl at 1.96 Å, 3 Na at 2.83–3.04 Å
O ×1 at 0.7237 0.5604 0.8853; neighbours 1 S at 1.48 Å, 3 Na at 2.28–2.51 Å
O ×1 at 0.2971 0.4382 0.1306; neighbours 1 S at 1.48 Å, 3 Na at 2.28–2.50 Å
O ×1 at 0.7237 0.9009 0.5631; neighbours 1 S at 1.48 Å, 3 Na at 2.28–2.76 Å
O ×1 at 0.2971 0.1150 0.4309; neighbours 1 S at 1.44 Å, 3 Na at 2.28–2.80 Å
O ×1 at 0.7212 0.5555 0.5534; neighbours 1 S at 1.48 Å, 3 Na at 2.27–2.64 Å
O ×1 at 0.3309 0.4247 0.4665; neighbours 1 S at 1.44 Å, 2 Na at 2.37–2.40 Å
O ×1 at 0.7762 0.3262 0.5129; neighbours 1 S at 1.48 Å, 3 Na at 2.43–2.58 Å
O ×1 at 0.2608 0.6572 0.4974; neighbours 1 S at 1.44 Å, 4 Na at 2.44–3.00 Å
O ×1 at 0.7556 0.5445 0.1436; neighbours 1 S at 1.48 Å, 3 Na at 2.41–2.48 Å
O ×1 at 0.2634 0.4928 0.8593; neighbours 1 S at 1.48 Å, 4 Na at 2.45–2.64 Å
O ×1 at 0.7575 0.1479 0.3137; neighbours 1 S at 1.48 Å, 3 Na at 2.35–2.55 Å
O ×1 at 0.2606 0.8516 0.6613; neighbours 1 S at 1.44 Å, 3 Na at 2.41–2.58 Å
O ×1 at 0.9499 0.7328 0.9180; neighbours 1 S at 1.47 Å, 3 Na at 2.28–2.93 Å
O ×1 at 0.0615 0.2916 0.0711; neighbours 1 S at 1.47 Å, 3 Na at 2.31–3.01 Å
O ×1 at 0.9552 0.9141 0.3676; neighbours 1 S at 1.47 Å, 3 Na at 2.37–2.88 Å
O ×1 at 0.4016 0.2406 0.0549; neighbours 1 S at 1.47 Å, 3 Na at 2.34–2.79 Å
O ×1 at 0.0689 0.0795 0.6390; neighbours 1 S at 1.51 Å, 2 Na at 2.41–3.04 Å
O ×1 at 0.6051 0.7766 0.9265; neighbours 1 S at 1.48 Å, 2 Na at 2.31–2.40 Å
O ×1 at 0.9755 0.3687 0.6966; neighbours 1 S at 1.47 Å, 2 Na at 2.31–2.64 Å
O ×1 at 0.3795 0.0742 0.6936; neighbours 1 S at 1.48 Å, 2 Na at 2.43–2.60 Å
O ×1 at 0.0789 0.6111 0.3048; neighbours 1 S at 1.51 Å, 2 Na at 2.41–2.68 Å
O ×1 at 0.6111 0.9144 0.3203; neighbours 1 S at 1.48 Å, 2 Na at 2.34–2.37 Å
O ×1 at 0.3793 0.6939 0.2421; neighbours 1 S at 1.49 Å, 2 Na at 2.57–2.76 Å
O ×1 at 0.6402 0.2876 0.7614; neighbours 1 S at 1.48 Å, 3 Na at 2.32–2.81 Å
Volume 273.9 Å³ per formula unit, formation energy -37.77 eV per formula unit


# Relaxed crystal structures (±0.03 eV/atom)

Zn4Ga2S7
Space group P1 (No. 1), 26 atoms in the conventional cell
Cell: a = 7.226 Å, b = 9.276 Å, c = 9.529 Å, α = 114.33 °, β = 105.62 °, γ = 99.05 °
Zn ×1; neighbours 4 S at 2.26–2.49 Å
Zn ×1; neighbours 4 S at 2.25–2.49 Å
Zn ×1; neighbours 4 S at 2.33–2.38 Å
Zn ×1; neighbours 4 S at 2.36–2.39 Å
Zn ×1; neighbours 4 S at 2.25–2.48 Å
Zn ×1; neighbours 4 S at 2.26–2.48 Å
Zn ×1; neighbours 4 S at 2.32–2.50 Å
Zn ×1; neighbours 4 S at 2.32–2.52 Å
Ga ×1; neighbours 4 S at 2.24–2.32 Å
Ga ×1; neighbours 4 S at 2.24–2.32 Å
Ga ×1; neighbours 4 S at 2.23–2.38 Å
Ga ×1; neighbours 4 S at 2.23–2.35 Å
S ×1; neighbours 3 Zn at 2.30–2.48 Å, 1 Ga at 2.32 Å
S ×1; neighbours 2 Zn at 2.25–2.30 Å, 1 Ga at 2.27 Å
S ×1; neighbours 3 Zn at 2.31–2.48 Å, 1 Ga at 2.32 Å
S ×1; neighbours 2 Zn at 2.26–2.30 Å, 1 Ga at 2.26 Å
S ×1; neighbours 3 Zn at 2.32–2.45 Å, 1 Ga at 2.38 Å
S ×1; neighbours 3 Zn at 2.33–2.52 Å, 1 Ga at 2.35 Å
S ×1; neighbours 1 Ga at 2.33 Å, 3 Zn at 2.33–2.49 Å
S ×1; neighbours 1 Ga at 2.35 Å, 3 Zn at 2.38–2.50 Å
S ×1; neighbours 2 Ga at 2.29 Å, 1 Zn at 2.34 Å
S ×1; neighbours 2 Ga at 2.28–2.31 Å, 1 Zn at 2.38 Å
S ×1; neighbours 1 Ga at 2.24 Å, 2 Zn at 2.34 Å
S ×1; neighbours 1 Ga at 2.24 Å, 2 Zn at 2.33–2.35 Å
S ×1; neighbours 1 Ga at 2.23 Å, 2 Zn at 2.25–2.32 Å
S ×1; neighbours 1 Ga at 2.23 Å, 2 Zn at 2.26–2.32 Å
Volume 266.8 Å³ per formula unit, formation energy -0.816 eV/atom

ZnMnS4
Space group P2_1/c (No. 14), 12 atoms in the conventional cell
Cell: a = 6.005 Å, b = 6.007 Å, c = 6.009 Å, β = 90.08 °
Mn ×2; neighbours 6 S at 2.56 Å
Zn ×2; neighbours 6 S at 2.52–2.54 Å
S ×4; neighbours 1 S at 2.08 Å, 2 Zn at 2.53 Å, 1 Mn at 2.57 Å
S ×4; neighbours 1 S at 2.08 Å, 1 Zn at 2.52 Å, 2 Mn at 2.56 Å
Volume 108.4 Å³ per formula unit, formation energy -0.690 eV/atom